Relaxed crystal structures (calculated, ±0.03 eV/atom)

Cd8S2O23
Space group P2_1 (No. 4), 66 atoms in the conventional cell
Cell: a = 8.859 Å, b = 11.613 Å, c = 9.473 Å, β = 114.62 °
Cd ×2 at 0.8578 0.3301 0.9466; neighbours 7 O at 2.16–2.52 Å
Cd ×2 at 0.2522 0.4074 0.1233; neighbours 5 O at 2.15–2.60 Å
Cd ×2 at 0.0778 0.2883 0.6346; neighbours 5 O at 2.10–2.53 Å
Cd ×2 at 0.5215 0.4641 0.9359; neighbours 6 O at 2.14–2.50 Å
Cd ×2 at 0.6637 0.4840 0.4712; neighbours 6 O at 2.19–2.51 Å
Cd ×2 at 0.9292 0.4980 0.3388; neighbours 6 O at 2.15–2.51 Å
Cd ×2 at 0.6885 0.2710 0.2426; neighbours 4 O at 2.19–2.30 Å
Cd ×2 at 0.5220 0.6805 0.1684; neighbours 6 O at 2.18–2.43 Å
S ×2 at 0.3198 0.5212 0.6020; neighbours 4 O at 1.45–1.51 Å
S ×2 at 0.8309 0.6544 0.0341; neighbours 4 O at 1.46–1.50 Å
O ×2 at 0.4238 0.5966 0.7362; neighbours 1 S at 1.50 Å, 2 Cd at 2.30 Å
O ×2 at 0.3965 0.5075 0.4949; neighbours 1 S at 1.45 Å, 1 Cd at 2.48 Å
O ×2 at 0.1548 0.5750 0.5283; neighbours 1 S at 1.47 Å, 1 Cd at 2.24 Å
O ×2 at 0.3073 0.4080 0.6739; neighbours 1 S at 1.51 Å, 2 Cd at 2.36–2.50 Å
O ×2 at 0.7877 0.5370 0.9730; neighbours 1 S at 1.47 Å, 2 Cd at 2.39–2.52 Å
O ×2 at 0.0861 0.2153 0.0490; neighbours 1 S at 1.46 Å, 2 Cd at 2.27–2.60 Å
O ×2 at 0.3179 0.2195 0.9811; neighbours 1 S at 1.47 Å, 1 Cd at 2.43 Å
O ×2 at 0.0509 0.1497 0.7982; neighbours 1 S at 1.50 Å, 2 Cd at 2.24–2.31 Å
O ×2 at 0.0506 0.3961 0.2060; neighbours 1 O at 1.56 Å, 3 Cd at 2.23–2.46 Å
O ×2 at 0.0489 0.3979 0.8527; neighbours 1 O at 1.50 Å, 3 Cd at 2.35–2.53 Å
O ×2 at 0.6907 0.3820 0.6854; neighbours 1 O at 1.37 Å, 2 Cd at 2.27–2.37 Å
O ×2 at 0.6461 0.3015 0.0006; neighbours 4 Cd at 2.14–2.19 Å
O ×2 at 0.5005 0.3694 0.2875; neighbours 3 Cd at 2.15–2.20 Å
O ×2 at 0.8672 0.3579 0.4536; neighbours 4 Cd at 2.10–2.38 Å
O ×2 at 0.6447 0.4977 0.1997; neighbours 4 Cd at 2.31–2.51 Å
O ×2 at 0.3573 0.5379 0.0294; neighbours 3 Cd at 2.15–2.24 Å
O ×2 at 0.7456 0.6436 0.3859; neighbours 4 Cd at 2.23–2.51 Å
O ×2 at 0.8846 0.7954 0.6750; neighbours 2 O at 1.24–1.56 Å
O ×2 at 0.3072 0.6963 0.2627; neighbours 1 O at 1.32 Å, 2 Cd at 2.42–2.46 Å
O ×2 at 0.9870 0.5096 0.7697; neighbours 2 O at 1.26–1.50 Å
O ×2 at 0.2591 0.2660 0.3497; neighbours 1 O at 1.24 Å
O ×2 at 0.6426 0.2737 0.6253; neighbours 2 O at 1.32–1.37 Å
O ×2 at 0.9060 0.0889 0.1836; neighbours 1 O at 1.26 Å
Volume 443.0 Å³ per formula unit, formation energy −0.800 eV/atom

Tl2Cd2S3O12
Space group P2_13 (No. 198), 76 atoms in the conventional cell
Cell: a = 10.335 Å
Tl ×4 at 0.0537 0.0537 0.0537; neighbours 6 O at 2.91–3.03 Å
Tl ×4 at 0.8191 0.8191 0.8191; neighbours 3 O at 2.89 Å
Cd ×4 at 0.4137 0.0863 0.9137; neighbours 6 O at 2.25–2.28 Å
Cd ×4 at 0.6696 0.8304 0.1696; neighbours 6 O at 2.24–2.27 Å
S ×12 at 0.2255 0.3758 0.0130; neighbours 4 O at 1.47 Å
O ×12 at 0.2465 0.4132 0.1487; neighbours 1 S at 1.47 Å, 1 Cd at 2.24 Å, 1 Tl at 2.89 Å
O ×12 at 0.2468 0.4903 0.9308; neighbours 1 S at 1.47 Å, 1 Cd at 2.27 Å
O ×12 at 0.5043 0.9080 0.8268; neighbours 1 S at 1.48 Å, 1 Cd at 2.25 Å, 1 Tl at 2.91 Å
O ×12 at 0.1829 0.7248 0.4732; neighbours 1 S at 1.47 Å, 1 Cd at 2.28 Å, 1 Tl at 3.03 Å
Volume 276.0 Å³ per formula unit, formation energy −1.552 eV/atom

Cd2Sb2O7
Space group Fd-3m (No. 227), 88 atoms in the conventional cell, origin choice 2
Cell: a = 10.225 Å
Cd ×16 at 0.5000 0.7500 0.2500; neighbours 8 O at 2.21–2.56 Å
Sb ×16 at 0.5000 0.7500 0.7500; neighbours 6 O at 1.96 Å
O ×48 at 0.3750 0.8750 0.0731; neighbours 2 Sb at 1.96 Å, 2 Cd at 2.56 Å
O ×8 at 0.6250 0.6250 0.1250; neighbours 4 Cd at 2.21 Å
Volume 133.6 Å³ per formula unit, formation energy −1.639 eV/atom

CdSb2O6
Space group P-31m (No. 162), 9 atoms in the conventional cell
Cell: a = 5.228 Å, c = 4.772 Å
Cd ×1 at 0.0000 0.0000 0.0000; neighbours 6 O at 2.32 Å
Sb ×2 at 0.3333 0.6667 0.5000; neighbours 6 O at 1.98 Å
O ×6 at 0.3659 0.3659 0.7247; neighbours 2 Sb at 1.98 Å, 1 Cd at 2.32 Å
Volume 112.9 Å³ per formula unit, formation energy −1.641 eV/atom

CdSeO3
Space group P2_1/c (No. 14), 40 atoms in the conventional cell
Cell: a = 5.714 Å, b = 12.790 Å, c = 8.560 Å, β = 101.49 °
Cd ×4 at 0.1190 0.7561 0.6451; neighbours 6 O at 2.27–2.34 Å
Cd ×4 at 0.6821 0.5760 0.3861; neighbours 6 O at 2.26–2.40 Å
Se ×4 at 0.9175 0.9736 0.2676; neighbours 3 O at 1.68–1.70 Å
Se ×4 at 0.4752 0.3308 0.0224; neighbours 3 O at 1.69 Å
O ×4 at 0.5349 0.3509 0.8391; neighbours 1 Se at 1.69 Å, 2 Cd at 2.27–2.30 Å
O ×4 at 0.2615 0.2365 0.9972; neighbours 1 Se at 1.70 Å, 2 Cd at 2.28 Å
O ×4 at 0.6606 0.9817 0.1325; neighbours 1 Se at 1.68 Å, 2 Cd at 2.26–2.28 Å
O ×4 at 0.0416 0.4057 0.7787; neighbours 1 Se at 1.69 Å, 2 Cd at 2.27–2.33 Å
O ×4 at 0.0977 0.5790 0.6519; neighbours 1 Se at 1.70 Å, 2 Cd at 2.27–2.40 Å
O ×4 at 0.2718 0.7610 0.4114; neighbours 1 Se at 1.70 Å, 2 Cd at 2.28–2.34 Å
Volume 76.6 Å³ per formula unit, formation energy −1.212 eV/atom

CdSe2O9
Space group P2_1/c (No. 14), 48 atoms in the conventional cell
Cell: a = 6.669 Å, b = 4.989 Å, c = 23.649 Å, β = 92.01 °
Cd ×4 at 0.7493 0.3567 0.5114; neighbours 6 O at 2.20–2.47 Å
Se ×4 at 0.0566 0.5975 0.6236; neighbours 3 O at 1.62–1.89 Å
Se ×4 at 0.4658 0.1224 0.4048; neighbours 3 O at 1.64–1.91 Å
O ×4 at 0.7275 0.0287 0.4332; neighbours 1 O at 1.44 Å, 1 Se at 1.91 Å, 1 Cd at 2.47 Å
O ×4 at 0.9647 0.4881 0.4450; neighbours 1 Se at 1.68 Å, 2 Cd at 2.26 Å
O ×4 at 0.8650 0.0426 0.3875; neighbours 1 O at 1.44 Å, 1 Se at 1.89 Å
O ×4 at 0.5988 0.8225 0.2837; neighbours 1 O at 1.27 Å
O ×4 at 0.3492 0.8359 0.4105; neighbours 1 Se at 1.64 Å, 1 Cd at 2.20 Å
O ×4 at 0.1676 0.3350 0.3558; neighbours 1 Se at 1.62 Å
O ×4 at 0.4324 0.2789 0.4666; neighbours 1 Se at 1.68 Å, 2 Cd at 2.26–2.36 Å
O ×4 at 0.0808 0.3463 0.2265; neighbours 1 O at 1.26 Å
O ×4 at 0.2528 0.4439 0.2372; neighbours 2 O at 1.26 Å
Volume 196.6 Å³ per formula unit, formation energy −0.477 eV/atom

---

CdSeO3
Space group Pnma (No. 62), 20 atoms in the conventional cell
Cell: a = 6.253 Å, b = 8.037 Å, c = 5.280 Å
Cd ×4 at 0.0000 0.0000 0.5000; neighbours 6 O at 2.27–2.35 Å
Se ×4 at 0.9729 0.2500 0.9835; neighbours 3 O at 1.70 Å
O ×8 at 0.1733 0.9131 0.1323; neighbours 1 Se at 1.71 Å, 2 Cd at 2.27–2.33 Å
O ×4 at 0.0901 0.7500 0.7035; neighbours 1 Se at 1.70 Å, 2 Cd at 2.35 Å
Volume 66.3 Å³ per formula unit, formation energy -1.224 eV/atom

CdSeO4
Space group Pnma (No. 62), 24 atoms in the conventional cell
Cell: a = 9.472 Å, b = 7.286 Å, c = 4.964 Å
Cd ×4 at 0.5000 0.0000 0.5000; neighbours 6 O at 2.21–2.39 Å
Se ×4 at 0.8167 0.7500 0.4977; neighbours 4 O at 1.62–1.65 Å
O ×4 at 0.6426 0.7500 0.4755; neighbours 1 Se at 1.65 Å, 2 Cd at 2.27 Å
O ×8 at 0.8708 0.9395 0.3603; neighbours 1 Se at 1.62 Å, 1 Cd at 2.21 Å
O ×4 at 0.6307 0.2500 0.3138; neighbours 1 Se at 1.65 Å, 2 Cd at 2.39 Å
Volume 85.7 Å³ per formula unit, formation energy -1.100 eV/atom

Cd3Se3O10
Space group P2_1 (No. 4), 32 atoms in the conventional cell
Cell: a = 8.272 Å, b = 5.330 Å, c = 10.746 Å, β = 108.77 °
Cd ×2 at 0.9954 0.7508 0.1262; neighbours 6 O at 2.23–2.50 Å
Cd ×2 at 0.9731 0.7361 0.6152; neighbours 6 O at 2.20–2.49 Å
Cd ×2 at 0.3666 0.2709 0.2003; neighbours 5 O at 2.14–2.58 Å
Se ×2 at 0.2527 0.7762 0.9552; neighbours 3 O at 1.69–1.72 Å
Se ×2 at 0.2727 0.7120 0.4290; neighbours 3 O at 1.69–1.71 Å
Se ×2 at 0.6544 0.7561 0.2828; neighbours 4 O at 1.62–1.66 Å
O ×2 at 0.0886 0.8671 0.8222; neighbours 1 Se at 1.69 Å, 2 Cd at 2.23–2.28 Å
O ×2 at 0.1184 0.6055 0.4889; neighbours 1 Se at 1.70 Å, 2 Cd at 2.20–2.27 Å
O ×2 at 0.1594 0.9229 0.3132; neighbours 1 Se at 1.71 Å, 2 Cd at 2.23–2.26 Å
O ×2 at 0.1596 0.5434 0.0203; neighbours 1 Se at 1.72 Å, 3 Cd at 2.29–2.58 Å
O ×2 at 0.2211 0.0130 0.0513; neighbours 1 Se at 1.70 Å, 2 Cd at 2.16–2.50 Å
O ×2 at 0.2595 0.4577 0.3320; neighbours 1 Se at 1.69 Å, 2 Cd at 2.14–2.47 Å
O ×2 at 0.5283 0.9609 0.3194; neighbours 1 Se at 1.64 Å, 1 Cd at 2.25 Å
O ×2 at 0.5374 0.5670 0.1663; neighbours 1 Se at 1.66 Å, 1 Cd at 2.23 Å
O ×2 at 0.7514 0.5888 0.4115; neighbours 1 Se at 1.62 Å, 1 Cd at 2.49 Å
O ×2 at 0.7870 0.9035 0.2238; neighbours 1 Se at 1.63 Å, 1 Cd at 2.43 Å
Volume 224.3 Å³ per formula unit, formation energy -1.180 eV/atom

CdSeO4
Space group Pmn2_1 (No. 31), 12 atoms in the conventional cell
Cell: a = 6.549 Å, b = 4.902 Å, c = 4.926 Å
Cd ×2 at 0.0000 0.8970 0.0151; neighbours 6 O at 2.23–2.50 Å
Se ×2 at 0.0000 0.3494 0.4767; neighbours 4 O at 1.62–1.65 Å
O ×2 at 0.0000 0.6733 0.4085; neighbours 1 Se at 1.62 Å, 1 Cd at 2.23 Å
O ×2 at 0.0000 0.3113 0.8052; neighbours 1 Se at 1.63 Å, 1 Cd at 2.28 Å
O ×4 at 0.1960 0.1950 0.3332; neighbours 1 Se at 1.65 Å, 2 Cd at 2.23–2.50 Å
Volume 79.1 Å³ per formula unit, formation energy -1.097 eV/atom

CdSeO4
Space group P2_1/c (No. 14), 24 atoms in the conventional cell
Cell: a = 5.560 Å, b = 8.015 Å, c = 8.573 Å, β = 125.95 °
Cd ×4 at 0.5895 0.0467 0.8316; neighbours 6 O at 2.23–2.60 Å
Se ×4 at 0.1024 0.1907 0.3423; neighbours 4 O at 1.61–1.66 Å
O ×4 at 0.0878 0.1310 0.1528; neighbours 1 Se at 1.65 Å, 2 Cd at 2.23–2.60 Å
O ×4 at 0.2867 0.3693 0.4077; neighbours 1 Se at 1.66 Å, 2 Cd at 2.24–2.38 Å
O ×4 at 0.2384 0.7215 0.2280; neighbours 1 Se at 1.64 Å, 1 Cd at 2.28 Å
O ×4 at 0.7369 0.5495 0.9919; neighbours 1 Se at 1.61 Å, 1 Cd at 2.25 Å
Volume 77.3 Å³ per formula unit, formation energy -1.095 eV/atom

Cd3Se4O12
Space group P2_1/c (No. 14), 38 atoms in the conventional cell
Cell: a = 9.081 Å, b = 9.059 Å, c = 7.269 Å, β = 110.96 °
Cd ×4 at 0.6671 0.8667 0.0334; neighbours 6 O at 2.22–2.55 Å
Cd ×2 at 0.5000 0.5000 0.0000; neighbours 6 O at 2.25–2.34 Å
Se ×4 at 0.8881 0.9053 0.7247; neighbours 3 O at 1.63–1.71 Å
Se ×4 at 0.7080 0.1668 0.2417; neighbours 3 O at 1.69–1.73 Å
O ×4 at 0.7051 0.8702 0.7333; neighbours 1 Se at 1.71 Å, 3 Cd at 2.33–2.55 Å
O ×4 at 0.8960 0.7748 0.5703; neighbours 1 Se at 1.65 Å, 1 Cd at 2.37 Å
O ×4 at 0.8823 0.0724 0.6386; neighbours 1 Se at 1.63 Å
O ×4 at 0.7996 0.0815 0.1062; neighbours 1 Se at 1.69 Å, 1 Cd at 2.25 Å
O ×4 at 0.5970 0.0149 0.2549; neighbours 1 Se at 1.73 Å, 2 Cd at 2.26–2.35 Å
O ×4 at 0.5571 0.2592 0.0670; neighbours 1 Se at 1.72 Å, 2 Cd at 2.22–2.25 Å
Volume 279.2 Å³ per formula unit, formation energy -0.949 eV/atom